## Crystal structure (computed, ±0.7 kcal/mol per atom)

### ZnFe3O7
Space group P-1 (No. 2), 44 atoms in the conventional cell
Cell: a = 5.126 Å, b = 9.396 Å, c = 10.012 Å, α = 92.60 °, β = 90.73 °, γ = 92.56 °
Zn ×2; neighbours 4 O at 1.89–2.01 Å
Zn ×2; neighbours 5 O at 1.99–2.24 Å
Fe ×2; neighbours 6 O at 1.88–2.43 Å
Fe ×2; neighbours 6 O at 1.68–2.23 Å
Fe ×2; neighbours 6 O at 1.68–2.15 Å
Fe ×2; neighbours 6 O at 1.87–2.54 Å
Fe ×2; neighbours 5 O at 1.84–1.87 Å
Fe ×2; neighbours 5 O at 1.81–1.89 Å
O ×2; neighbours 3 Fe at 1.86–1.96 Å
O ×2; neighbours 3 Fe at 1.84–2.03 Å
O ×2; neighbours 3 Fe at 1.84–2.54 Å, 1 Zn at 2.13 Å
O ×2; neighbours 2 Fe at 1.79–1.87 Å, 1 Zn at 1.99 Å
O ×2; neighbours 3 Fe at 1.84–2.43 Å, 1 Zn at 2.24 Å
O ×2; neighbours 2 Fe at 1.81 Å
O ×2; neighbours 3 Fe at 1.86–2.01 Å
O ×2; neighbours 3 Fe at 1.82–1.99 Å
O ×2; neighbours 2 Fe at 1.84–1.88 Å, 1 Zn at 2.10 Å
O ×2; neighbours 2 Fe at 1.85–1.87 Å, 1 Zn at 2.01 Å
O ×2; neighbours 3 Fe at 1.94–2.15 Å, 1 Zn at 1.99 Å
O ×2; neighbours 1 Fe at 1.68 Å, 1 Zn at 1.99 Å
O ×2; neighbours 1 Fe at 1.68 Å, 1 Zn at 1.89 Å
O ×2; neighbours 3 Fe at 1.90–2.23 Å, 1 Zn at 2.08 Å
Volume 120.3 Å³ per formula unit, formation energy -313 kcal/mol